Crystal structure (calculated, machine-learned potential, ±0.05 eV/atom)

### Be12Cr
Space group I4/mmm (No. 139), 26 atoms in the conventional cell
Cell: a = 7.182 Å, c = 4.127 Å
Be ×8 at 0.2113 0.0000 0.5000; neighbours 10 Be at 2.09–2.34 Å, 2 Cr at 2.56 Å
Be ×8 at 0.2500 0.7500 0.7500; neighbours 10 Be at 2.06–2.19 Å, 2 Cr at 2.74 Å
Be ×8 at 0.3485 0.0000 0.0000; neighbours 9 Be at 2.18–2.34 Å, 1 Cr at 2.50 Å
Cr ×2 at 0.0000 0.0000 0.0000; neighbours 20 Be at 2.50–2.74 Å
Volume 106.4 Å³ per formula unit, formation energy -0.043 eV/atom
Same arrangement of atoms: Mg12Pr, Be12Pt, Be12Fe, Be12Co